# Relaxed crystal structures (calculated, machine-learned potential, ±0.05 eV/atom)

### CoH12C2N2I4
Space group Pbca (No. 61), 168 atoms in the conventional cell
Cell: a = 10.603 Å, b = 12.136 Å, c = 20.778 Å
Co ×8 at 0.4475 0.6216 0.3586; neighbours 4 I at 2.59–2.63 Å
H ×8 at 0.6732 0.5792 0.4664; neighbours 1 N at 1.03 Å
H ×8 at 0.7578 0.5322 0.5269; neighbours 1 N at 1.03 Å
H ×8 at 0.7311 0.6670 0.5201; neighbours 1 N at 1.03 Å
H ×8 at 0.6706 0.8108 0.2771; neighbours 1 N at 1.03 Å
H ×8 at 0.6056 0.8774 0.2158; neighbours 1 N at 1.02 Å
H ×8 at 0.6840 0.7624 0.2024; neighbours 1 N at 1.03 Å
H ×8 at 0.8524 0.6761 0.4220; neighbours 1 C at 1.09 Å
H ×8 at 0.9445 0.6257 0.4874; neighbours 1 C at 1.09 Å
H ×8 at 0.8817 0.5320 0.4291; neighbours 1 C at 1.09 Å
H ×8 at 0.1202 0.3459 0.2685; neighbours 1 C at 1.08 Å
H ×8 at 0.1958 0.4258 0.3293; neighbours 1 C at 1.09 Å
H ×8 at 0.2029 0.4689 0.2476; neighbours 1 C at 1.08 Å
C ×8 at 0.8661 0.6083 0.4553; neighbours 3 H at 1.09 Å, 1 N at 1.49 Å
C ×8 at 0.2000 0.3984 0.2795; neighbours 3 H at 1.08 Å, 1 N at 1.49 Å
I ×8 at 0.4369 0.6149 0.2341; neighbours 1 Co at 2.59 Å
I ×8 at 0.2233 0.6522 0.4093; neighbours 1 Co at 2.63 Å
I ×8 at 0.5864 0.7874 0.3940; neighbours 1 Co at 2.60 Å
I ×8 at 0.5317 0.4325 0.3988; neighbours 1 Co at 2.60 Å
N ×8 at 0.7500 0.5962 0.4947; neighbours 3 H at 1.03 Å, 1 C at 1.49 Å
N ×8 at 0.6830 0.8329 0.2297; neighbours 3 H at 1.02 Å, 1 C at 1.49 Å
Volume 334.2 Å³ per formula unit, formation energy -0.337 eV/atom

---

### BaNdNb4O12
Space group Cmmm (No. 65), 36 atoms in the conventional cell
Cell: a = 7.899 Å, b = 7.915 Å, c = 7.888 Å
Ba ×2 at 0.0000 0.5000 0.5000; neighbours 12 O at 2.80–2.95 Å
Nd ×2 at 0.0000 0.0000 0.0000; neighbours 12 O at 2.63–2.80 Å
Nb ×8 at 0.2500 0.7500 0.7519; neighbours 6 O at 1.96–1.99 Å
O ×8 at 0.0000 0.2529 0.7605; neighbours 2 Nb at 1.98 Å, 1 Nd at 2.75 Å, 1 Ba at 2.84 Å
O ×8 at 0.2654 0.5000 0.2374; neighbours 2 Nb at 1.98 Å, 1 Nd at 2.63 Å, 1 Ba at 2.95 Å
O ×4 at 0.7500 0.2500 0.5000; neighbours 2 Nb at 1.99 Å, 2 Ba at 2.80 Å
O ×4 at 0.2500 0.7500 0.0000; neighbours 2 Nb at 1.96 Å, 2 Nd at 2.80 Å
Volume 246.6 Å³ per formula unit, formation energy -3.036 eV/atom

---

### Rb2TlIrF6
Space group Fm-3m (No. 225), 40 atoms in the conventional cell
Cell: a = 9.121 Å
Rb ×8 at 0.2500 0.2500 0.2500; neighbours 12 F at 3.24 Å
Tl ×4 at 0.0000 0.0000 0.0000; neighbours 6 F at 2.56 Å
Ir ×4 at 0.5000 0.0000 0.0000; neighbours 6 F at 2.00 Å
F ×24 at 0.7197 0.0000 0.0000; neighbours 1 Ir at 2.00 Å, 1 Tl at 2.56 Å, 4 Rb at 3.24 Å
Volume 189.7 Å³ per formula unit, formation energy -2.171 eV/atom

---

### K2PtC4N4
Space group Pccn (No. 56), 44 atoms in the conventional cell
Cell: a = 9.053 Å, b = 13.673 Å, c = 6.783 Å
K ×8 at 0.3585 0.3972 0.7045; neighbours 6 N at 2.77–3.05 Å
Pt ×4 at 0.7500 0.2500 0.0967; neighbours 4 C at 1.98 Å, 2 Pt at 3.39 Å
C ×8 at 0.0393 0.7908 0.9076; neighbours 1 N at 1.17 Å, 1 Pt at 1.99 Å
C ×8 at 0.3048 0.6097 0.3994; neighbours 1 N at 1.17 Å, 1 Pt at 1.98 Å
N ×8 at 0.4155 0.1856 0.5860; neighbours 1 C at 1.17 Å, 3 K at 2.84–3.05 Å
N ×8 at 0.1638 0.9729 0.3925; neighbours 1 C at 1.17 Å, 3 K at 2.77–3.02 Å
Volume 209.9 Å³ per formula unit, formation energy -0.230 eV/atom

---

### LiMnP2O7
Space group P2_1/c (No. 14), 44 atoms in the conventional cell
Cell: a = 4.980 Å, b = 12.811 Å, c = 9.019 Å, β = 120.74 °
Li ×4 at 0.5471 0.8369 0.8669; neighbours 5 O at 1.89–2.48 Å
Mn ×4 at 0.8684 0.6423 0.1556; neighbours 6 O at 1.85–2.27 Å
P ×4 at 0.4134 0.0222 0.7022; neighbours 4 O at 1.51–1.59 Å
P ×4 at 0.2466 0.6924 0.5616; neighbours 4 O at 1.50–1.59 Å
O ×4 at 0.5332 0.7793 0.0555; neighbours 1 P at 1.50 Å, 1 Li at 1.89 Å, 1 Mn at 2.27 Å
O ×4 at 0.1911 0.7651 0.6770; neighbours 1 P at 1.52 Å, 1 Mn at 1.93 Å, 1 Li at 1.95 Å
O ×4 at 0.7503 0.0319 0.2177; neighbours 1 P at 1.51 Å, 1 Li at 2.11 Å, 1 Mn at 2.17 Å
O ×4 at 0.4529 0.4411 0.8643; neighbours 1 P at 1.51 Å, 1 Mn at 1.85 Å, 1 Li at 2.48 Å
O ×4 at 0.9500 0.6811 0.3855; neighbours 1 P at 1.53 Å, 1 Li at 1.94 Å, 1 Mn at 1.96 Å
O ×4 at 0.2179 0.1039 0.5681; neighbours 1 P at 1.52 Å, 1 Mn at 1.90 Å
O ×4 at 0.2899 0.5799 0.6455; neighbours 2 P at 1.59 Å
Volume 123.6 Å³ per formula unit, formation energy -2.458 eV/atom

---

### ErScB2O6
Space group R-3 (No. 148), 30 atoms in the conventional cell
Cell: a = 4.846 Å, c = 15.820 Å
Er ×3 at 0.6667 0.3333 0.3333; neighbours 6 O at 2.27 Å
Sc ×3 at 0.3333 0.6667 0.1667; neighbours 6 O at 2.11 Å
B ×6 at 0.0000 0.0000 0.2454; neighbours 3 O at 1.38 Å
O ×18 at 0.2748 0.9825 0.2466; neighbours 1 B at 1.38 Å, 1 Sc at 2.11 Å, 1 Er at 2.27 Å
Volume 107.2 Å³ per formula unit, formation energy -3.440 eV/atom

---

### LiFePO4
Space group Cc (No. 9), 28 atoms in the conventional cell
Cell: a = 4.913 Å, b = 8.852 Å, c = 8.789 Å, β = 91.08 °
Li ×4 at 0.9664 0.7049 0.0320; neighbours 4 O at 1.89–1.99 Å
Fe ×4 at 0.9701 0.6946 0.3344; neighbours 4 O at 1.95–2.04 Å
P ×4 at 0.9641 0.6365 0.6858; neighbours 4 O at 1.53–1.55 Å
O ×4 at 0.6606 0.6739 0.6826; neighbours 1 P at 1.53 Å, 1 Li at 1.94 Å, 1 Fe at 2.01 Å
O ×4 at 0.1003 0.7069 0.5455; neighbours 1 P at 1.55 Å, 1 Fe at 1.95 Å, 1 Li at 1.97 Å
O ×4 at 0.0994 0.7009 0.8312; neighbours 1 P at 1.54 Å, 1 Li at 1.89 Å, 1 Fe at 2.04 Å
O ×4 at 0.4968 0.9644 0.6799; neighbours 1 P at 1.53 Å, 1 Fe at 1.96 Å, 1 Li at 1.99 Å
Volume 95.6 Å³ per formula unit, formation energy -2.298 eV/atom

---

### Fe3Sn
Space group P4/mmm (No. 123), 4 atoms in the conventional cell
Cell: a = 3.162 Å, c = 5.573 Å
Fe ×2 at 0.5000 0.5000 0.2203; neighbours 10 Fe at 2.46–3.16 Å, 4 Sn at 2.73 Å
Fe ×1 at 0.0000 0.0000 0.0000; neighbours 12 Fe at 2.55–3.16 Å, 2 Sn at 2.79 Å
Sn ×1 at 0.0000 0.0000 0.5000; neighbours 10 Fe at 2.73–2.79 Å, 4 Sn at 3.16 Å
Volume 55.7 Å³ per formula unit, formation energy 0.116 eV/atom

---

# Relaxed crystal structures (±3 kJ/mol per atom)

Li6CoVC2P2O14
Space group Pm (No. 6), 26 atoms in the conventional cell
Cell: a = 4.887 Å, b = 6.410 Å, c = 8.362 Å, β = 96.23 °
Li ×1 at 0.2012 0.5000 0.1044; neighbours 4 O at 1.86–2.08 Å
Li ×1 at 0.8006 0.0000 0.8971; neighbours 4 O at 1.87–2.09 Å
Li ×2 at 0.7328 0.7275 0.2750; neighbours 5 O at 2.09–2.20 Å
Li ×2 at 0.2659 0.2327 0.7262; neighbours 5 O at 2.10–2.18 Å
V ×1 at 0.2097 0.0000 0.3270; neighbours 6 O at 2.04–2.18 Å
Co ×1 at 0.7869 0.5000 0.6693; neighbours 6 O at 2.03–2.23 Å
P ×1 at 0.2670 0.5000 0.4104; neighbours 4 O at 1.52–1.55 Å
P ×1 at 0.7310 0.0000 0.5911; neighbours 4 O at 1.52–1.54 Å
C ×1 at 0.3321 0.0000 0.0379; neighbours 3 O at 1.28–1.29 Å
C ×1 at 0.6727 0.5000 0.9604; neighbours 3 O at 1.28–1.29 Å
O ×1 at 0.0809 0.0000 0.0688; neighbours 1 C at 1.28 Å, 1 Li at 1.87 Å, 1 V at 2.18 Å
O ×1 at 0.6019 0.5000 0.1038; neighbours 1 C at 1.28 Å, 3 Li at 1.96–2.09 Å
O ×1 at 0.5181 0.0000 0.1601; neighbours 1 C at 1.29 Å, 1 V at 2.16 Å, 2 Li at 2.20 Å
O ×1 at 0.8336 0.0000 0.4260; neighbours 1 P at 1.52 Å, 1 V at 2.10 Å, 2 Li at 2.18 Å
O ×1 at 0.5851 0.5000 0.4333; neighbours 1 P at 1.55 Å, 1 Co at 2.11 Å, 2 Li at 2.15 Å
O ×1 at 0.4131 0.0000 0.5688; neighbours 1 P at 1.54 Å, 1 V at 2.15 Å, 2 Li at 2.16 Å
O ×1 at 0.1633 0.5000 0.5752; neighbours 1 P at 1.52 Å, 1 Co at 2.08 Å, 2 Li at 2.15 Å
O ×1 at 0.4882 0.5000 0.8370; neighbours 1 C at 1.29 Å, 1 Co at 2.13 Å, 2 Li at 2.18 Å
O ×1 at 0.3976 0.0000 0.8941; neighbours 1 C at 1.28 Å, 3 Li at 1.97–2.10 Å
O ×1 at 0.9243 0.5000 0.9326; neighbours 1 C at 1.28 Å, 1 Li at 1.86 Å, 1 Co at 2.23 Å
O ×2 at 0.1601 0.6846 0.3043; neighbours 1 P at 1.54 Å, 1 V at 2.04 Å, 2 Li at 2.08–2.09 Å
O ×2 at 0.8377 0.8129 0.6960; neighbours 1 P at 1.54 Å, 1 Co at 2.03 Å, 2 Li at 2.09 Å
Volume 260.4 Å³ per formula unit, formation energy -5673 kJ/mol

Cs3Sm7Se12
Space group Pmn2_1 (No. 31), 44 atoms in the conventional cell
Cell: a = 4.223 Å, b = 12.906 Å, c = 26.386 Å
Cs ×2 at 0.0000 0.0354 0.1296; neighbours 8 Se at 3.66–4.64 Å
Cs ×2 at 0.0000 0.4597 0.8630; neighbours 8 Se at 3.53–4.40 Å
Cs ×2 at 0.0000 0.3067 0.4719; neighbours 6 Se at 3.47–3.93 Å
Sm ×2 at 0.0000 0.9660 0.4185; neighbours 6 Se at 2.83–3.04 Å
Sm ×2 at 0.0000 0.5290 0.5844; neighbours 6 Se at 2.87–3.01 Å
Sm ×2 at 0.5000 0.7434 0.4992; neighbours 6 Se at 2.87–2.93 Å
Sm ×2 at 0.0000 0.8294 0.8177; neighbours 6 Se at 2.84–3.01 Å
Sm ×2 at 0.0000 0.6759 0.1815; neighbours 6 Se at 2.84–3.06 Å
Sm ×2 at 0.0000 0.1547 0.7877; neighbours 6 Se at 2.84–3.00 Å
Sm ×2 at 0.0000 0.3447 0.2126; neighbours 6 Se at 2.84–3.01 Å
Se ×2 at 0.0000 0.8918 0.5195; neighbours 3 Sm at 2.83–2.90 Å, 2 Cs at 3.71 Å
Se ×2 at 0.0000 0.5906 0.4798; neighbours 3 Sm at 2.87–2.93 Å, 3 Cs at 3.67–3.79 Å
Se ×2 at 0.0000 0.8029 0.7109; neighbours 3 Sm at 2.84 Å, 2 Cs at 3.66 Å
Se ×2 at 0.0000 0.6980 0.2886; neighbours 3 Sm at 2.84 Å, 2 Cs at 3.53 Å
Se ×2 at 0.0000 0.1745 0.6790; neighbours 3 Sm at 2.86–2.88 Å, 2 Cs at 3.67 Å
Se ×2 at 0.0000 0.3225 0.3232; neighbours 3 Sm at 2.88–2.93 Å, 3 Cs at 3.67–3.93 Å
Se ×2 at 0.0000 0.8825 0.9232; neighbours 3 Sm at 2.87 Å, 2 Cs at 3.47 Å
Se ×2 at 0.0000 0.6229 0.0764; neighbours 3 Sm at 2.86–2.89 Å, 2 Cs at 3.59 Å
Se ×2 at 0.0000 0.0061 0.3048; neighbours 5 Sm at 3.00–3.04 Å, 1 Cs at 4.64 Å
Se ×2 at 0.0000 0.4923 0.6969; neighbours 5 Sm at 3.01–3.06 Å, 1 Cs at 4.40 Å
Se ×2 at 0.0000 0.1823 0.8965; neighbours 4 Sm at 2.87–2.91 Å, 1 Cs at 3.69 Å
Se ×2 at 0.0000 0.3218 0.1037; neighbours 4 Sm at 2.88–2.90 Å, 1 Cs at 3.76 Å
Volume 719.0 Å³ per formula unit, formation energy -4391 kJ/mol

LiNi3P3O13
Space group P-1 (No. 2), 40 atoms in the conventional cell
Cell: a = 5.968 Å, b = 7.170 Å, c = 10.054 Å, α = 79.90 °, β = 89.41 °, γ = 88.97 °
Li ×2 at 0.2496 0.6491 0.8545; neighbours 5 O at 1.97–2.41 Å
Ni ×2 at 0.7659 0.3716 0.8001; neighbours 6 O at 1.82–1.95 Å
Ni ×2 at 0.7505 0.7642 0.5528; neighbours 5 O at 1.83–1.93 Å
Ni ×1 at 0.5000 0.0000 0.0000; neighbours 6 O at 1.86–2.04 Å
Ni ×1 at 0.0000 0.0000 0.0000; neighbours 6 O at 1.91–2.01 Å
P ×2 at 0.7455 0.2036 0.5286; neighbours 4 O at 1.51–1.55 Å
P ×2 at 0.7374 0.7365 0.2324; neighbours 4 O at 1.49–1.57 Å
P ×2 at 0.2447 0.3058 0.1191; neighbours 4 O at 1.51–1.55 Å
O ×2 at 0.2463 0.3554 0.2628; neighbours 1 P at 1.55 Å, 2 Ni at 1.90–1.95 Å
O ×2 at 0.4518 0.7113 0.5627; neighbours 1 P at 1.55 Å, 1 Ni at 1.83 Å
O ×2 at 0.7553 0.8048 0.3639; neighbours 1 P at 1.49 Å, 1 Ni at 1.87 Å
O ×2 at 0.4618 0.2016 0.0926; neighbours 1 P at 1.53 Å, 1 Ni at 1.86 Å, 1 Li at 2.16 Å
O ×2 at 0.2034 0.6552 0.3762; neighbours 1 P at 1.55 Å, 1 Ni at 1.82 Å
O ×2 at 0.2353 0.8767 0.1105; neighbours 3 Ni at 1.85–2.04 Å
O ×2 at 0.9691 0.7937 0.9033; neighbours 1 P at 1.51 Å, 1 Ni at 1.92 Å, 1 Li at 2.05 Å
O ×2 at 0.7030 0.0080 0.6067; neighbours 1 P at 1.51 Å, 1 Ni at 1.93 Å
O ×2 at 0.9279 0.6060 0.1951; neighbours 1 P at 1.54 Å, 1 Ni at 1.84 Å, 1 Li at 2.26 Å
O ×2 at 0.4584 0.3879 0.7898; neighbours 1 P at 1.52 Å, 1 Ni at 1.84 Å, 1 Li at 2.41 Å
O ×2 at 0.2503 0.5139 0.0427; neighbours 1 P at 1.55 Å, 1 Ni at 1.91 Å, 1 Li at 1.97 Å
O ×2 at 0.0584 0.7798 0.5732; neighbours 1 P at 1.54 Å, 1 Ni at 1.86 Å
O ×2 at 0.2652 0.0822 0.8806; neighbours 1 P at 1.57 Å, 2 Ni at 1.87–2.01 Å
Volume 211.8 Å³ per formula unit, formation energy -3449 kJ/mol